Relaxed crystal structures (calculated, ±1.2 kcal/mol per atom)

### Np2O3
Space group R-3c (No. 167), 30 atoms in the conventional cell
Cell: a = 6.064 Å, c = 15.121 Å
Np ×12 at 0.0000 0.0000 0.3643; neighbours 6 O at 2.33–2.43 Å
O ×18 at 0.3333 0.9492 0.4167; neighbours 4 Np at 2.33–2.43 Å
Volume 80.3 Å³ per formula unit, formation energy -374 kcal/mol

---

### ZnH2SeO4
Space group P2_1/c (No. 14), 32 atoms in the conventional cell
Cell: a = 4.748 Å, b = 13.016 Å, c = 7.270 Å, β = 128.83 °
Zn ×4 at 0.1954 0.2683 0.3804; neighbours 6 O at 2.03–2.27 Å
H ×4 at 0.7304 0.1111 0.0426; neighbours 1 O at 0.97 Å
H ×4 at 0.5472 0.1264 0.7770; neighbours 1 O at 0.98 Å
Se ×4 at 0.6205 0.3989 0.8852; neighbours 3 O at 1.66–1.72 Å
O ×4 at 0.2671 0.3230 0.6685; neighbours 1 Se at 1.72 Å, 2 Zn at 2.03–2.14 Å
O ×4 at 0.7042 0.1723 0.6138; neighbours 1 Se at 1.72 Å, 2 Zn at 2.03–2.27 Å
O ×4 at 0.9550 0.1309 0.3786; neighbours 1 Se at 1.66 Å, 1 Zn at 2.12 Å
O ×4 at 0.4967 0.3883 0.3855; neighbours 2 H at 0.97 Å, 1 Zn at 2.10 Å
Volume 87.5 Å³ per formula unit, formation energy -232 kcal/mol